## Solid-state reactions, energies at 0 K (calculated)

2 FeS + CuS = CuFe2S3   -7 ± 3 kcal/mol
4 Li2O + WO2 = Li8WO6   2 ± 6 kcal/mol
3 Sb2S3 + As2S3 = 2 Sb3AsS6   10 ± 11 kcal/mol
2 Bi2O3 + Na2O = Na2Bi4O7   -30 ± 5 kcal/mol

* * *

## Isostructural FeXS, X = P, As and Sb, P2_1/c (No. 14) (±0.7 kcal/mol per atom)

FePS: a 5.510 Å; b 5.494 Å; c 5.554 Å; β 111.2 °; shortest distance from X 2.21 Å; formation energy -38 kcal/mol. FeAsS: a 5.699 Å; b 5.646 Å; c 5.724 Å; β 111.7 °; shortest distance from X 2.36 Å; formation energy -34 kcal/mol. FeSbS: a 6.008 Å; b 5.907 Å; c 6.005 Å; β 112.2 °; shortest distance from X 2.53 Å; formation energy -29 kcal/mol.

* * *

## FeSO4 polymorphs (±7 meV/atom)

a) Pnma, 69.8 Å³ per formula unit, energy above the lowest 2 meV/atom
   Fe: 6 O at 2.01–2.27 Å
   S: 4 O at 1.46–1.49 Å
   O: 1 S at 1.48 Å, 2 Fe at 2.27 Å
   O: 1 S at 1.49 Å, 2 Fe at 2.14 Å
   O: 1 S at 1.46 Å, 1 Fe at 2.01 Å
b) Cmcm, 67.9 Å³ per formula unit, energy above the lowest 0 meV/atom
   Fe: 6 O at 2.03–2.18 Å
   S: 4 O at 1.45–1.49 Å
   O: 1 S at 1.49 Å, 2 Fe at 2.18 Å
   O: 1 S at 1.45 Å, 1 Fe at 2.03 Å

* * *

## MgFe2S4 polymorphs (±1.1 kcal/mol)

1) Imma, 122.4 Å³ per formula unit, relative energy 0.0 kcal/mol
   Mg: 6 S at 2.50–2.53 Å
   Fe: 6 S at 2.35 Å
   Fe: 6 S at 2.43–2.47 Å
   S: 3 Fe at 2.35–2.43 Å, 1 Mg at 2.50 Å
   S: 3 Fe at 2.35–2.47 Å, 2 Mg at 2.53 Å

2) Fd-3m, 120.0 Å³ per formula unit, relative energy 3.5 kcal/mol
   Mg: 4 S at 2.40 Å
   Fe: 6 S at 2.32 Å
   S: 3 Fe at 2.32 Å, 1 Mg at 2.40 Å